# Relaxed crystal structure (computed, ±3 kJ/mol per atom)

### PbV2O2
Space group P1 (No. 1), 20 atoms in the conventional cell
Cell: a = 6.493 Å, b = 7.420 Å, c = 7.602 Å, α = 61.76 °, β = 84.20 °, γ = 66.19 °
V ×1 at 0.5385 0.2760 0.2002; neighbours 3 O at 1.88–2.05 Å, 2 V at 2.56–2.82 Å
V ×1 at 0.5355 0.6654 0.8601; neighbours 4 O at 1.95–2.10 Å, 3 V at 2.52–2.82 Å, 1 Pb at 2.56 Å
V ×1 at 0.4446 0.7965 0.3102; neighbours 4 O at 1.83–1.98 Å, 2 V at 2.60–2.66 Å, 1 Pb at 2.79 Å
V ×1 at 0.7686 0.6997 0.0973; neighbours 4 O at 1.89–2.47 Å, 4 V at 2.60–2.84 Å, 1 Pb at 2.60 Å
V ×1 at 0.7714 0.0963 0.5376; neighbours 3 O at 1.90–1.95 Å, 2 V at 2.56–2.85 Å
V ×1 at 0.0752 0.2517 0.2060; neighbours 3 O at 1.90–1.98 Å, 2 V at 2.49–2.84 Å, 1 Pb at 2.76 Å
V ×1 at 0.7682 0.6987 0.5695; neighbours 3 O at 1.93–1.97 Å, 3 V at 2.52–2.85 Å, 1 Pb at 2.76 Å
V ×1 at 0.1216 0.4243 0.4036; neighbours 3 O at 1.95–2.10 Å, 2 V at 2.49–2.77 Å, 1 Pb at 2.76 Å
Pb ×1 at 0.9856 0.8998 0.2526; neighbours 3 V at 2.76–2.79 Å, 1 O at 2.95 Å
Pb ×1 at 0.1458 0.3049 0.8069; neighbours 1 V at 2.76 Å, 2 O at 3.01–3.08 Å
Pb ×1 at 0.6792 0.2401 0.8338; neighbours 1 O at 2.87 Å
Pb ×1 at 0.1480 0.6508 0.9368; neighbours 2 V at 2.56–2.60 Å, 2 O at 2.88–3.04 Å
O ×1 at 0.3970 0.0871 0.2267; neighbours 3 V at 1.83–1.93 Å, 1 Pb at 3.08 Å
O ×1 at 0.4627 0.7181 0.5932; neighbours 3 V at 1.93–1.95 Å, 1 Pb at 2.87 Å
O ×1 at 0.4497 0.8154 0.0471; neighbours 3 V at 1.89–2.10 Å, 2 Pb at 3.01–3.04 Å
O ×1 at 0.7673 0.5839 0.3837; neighbours 4 V at 1.93–2.10 Å, 1 Pb at 2.95 Å
O ×1 at 0.0263 0.1827 0.4765; neighbours 3 V at 1.90–1.95 Å
O ×1 at 0.7522 0.4380 0.0995; neighbours 4 V at 1.96–2.05 Å
O ×1 at 0.7017 0.8549 0.7301; neighbours 4 V at 1.90–2.47 Å, 1 Pb at 2.88 Å
O ×1 at 0.4607 0.3159 0.4286; neighbours 3 V at 1.88–2.01 Å
Volume 73.3 Å³ per formula unit, formation energy -613 kJ/mol